# Crystal structures (calculated, from a machine-learned potential, ±0.05 eV/atom)

### Sr2Cu2AlGaO7
Space group Ima2 (No. 46), 52 atoms in the conventional cell
Cell: a = 22.576 Å, b = 5.340 Å, c = 5.255 Å
Sr ×8 at 0.1488 0.0140 0.4973; neighbours 9 O at 2.43–3.28 Å
Al ×4 at 0.0000 0.5000 0.0046; neighbours 4 O at 1.82 Å
Ga ×4 at 0.7500 0.0707 0.9546; neighbours 4 O at 1.84–1.88 Å
Cu ×8 at 0.9391 0.0011 0.0051; neighbours 4 O at 1.95–1.97 Å
O ×8 at 0.0540 0.3206 0.1845; neighbours 1 Al at 1.82 Å, 2 Cu at 1.95–1.97 Å, 2 Sr at 2.52–3.16 Å
O ×4 at 0.7500 0.1080 0.5988; neighbours 2 Ga at 1.88 Å, 2 Sr at 2.43 Å
O ×8 at 0.8265 0.5322 0.5174; neighbours 1 Ga at 1.84 Å, 4 Sr at 2.49–2.97 Å
O ×8 at 0.9450 0.1775 0.3282; neighbours 1 Al at 1.82 Å, 2 Cu at 1.95 Å, 2 Sr at 2.51–3.28 Å
Volume 158.4 Å³ per formula unit, formation energy -2.305 eV/atom

### UCl4
Space group I4_1/amd (No. 141), 20 atoms in the conventional cell, origin choice 2
Cell: a = 8.297 Å, c = 7.424 Å
U ×4 at 0.5000 0.2500 0.6250; neighbours 8 Cl at 2.65–2.87 Å
Cl ×16 at 0.0000 0.5617 0.8000; neighbours 2 U at 2.65–2.87 Å
Volume 127.8 Å³ per formula unit, formation energy -2.140 eV/atom

### ZrSn
Space group Pmc2_1 (No. 26), 12 atoms in the conventional cell
Cell: a = 5.239 Å, b = 9.493 Å, c = 5.442 Å
Zr ×2 at 0.5000 0.0836 0.9430; neighbours 5 Sn at 2.94–3.26 Å, 9 Zr at 3.12–3.92 Å
Zr ×2 at 0.5000 0.4152 0.9804; neighbours 9 Sn at 3.09–3.23 Å, 3 Zr at 3.15 Å
Zr ×2 at 0.0000 0.0943 0.4075; neighbours 6 Sn at 2.95–3.33 Å, 8 Zr at 3.12–3.92 Å
Sn ×2 at 0.5000 0.7516 0.9688; neighbours 8 Zr at 3.02–3.26 Å, 2 Sn at 3.32 Å
Sn ×2 at 0.0000 0.4397 0.2987; neighbours 6 Sn at 2.95–3.32 Å, 5 Zr at 3.12–3.33 Å
Sn ×2 at 0.0000 0.7788 0.4016; neighbours 7 Zr at 2.94–3.23 Å, 2 Sn at 3.00–3.27 Å
Volume 45.1 Å³ per formula unit, formation energy -0.387 eV/atom

### Mg5CrSi4O18
Space group P1 (No. 1), 56 atoms in the conventional cell
Cell: a = 5.291 Å, b = 5.293 Å, c = 27.184 Å, α = 88.68 °, β = 88.89 °, γ = 61.27 °
Mg ×1 at 0.6630 0.5901 0.5227; neighbours 5 O at 1.93–2.20 Å
Mg ×1 at 0.9940 0.5409 0.2832; neighbours 6 O at 1.91–2.20 Å
Mg ×1 at 0.6162 0.2923 0.2838; neighbours 6 O at 1.92–2.19 Å
Mg ×1 at 0.2782 0.9092 0.0313; neighbours 6 O at 1.96–2.19 Å
Mg ×1 at 0.2682 0.2698 0.7828; neighbours 6 O at 1.92–2.19 Å
Mg ×1 at 0.3047 0.9166 0.2837; neighbours 6 O at 2.06–2.26 Å
Mg ×1 at 0.3119 0.2532 0.5345; neighbours 6 O at 1.96–2.17 Å
Mg ×1 at 0.0198 0.8933 0.7829; neighbours 6 O at 1.91–2.20 Å
Mg ×1 at 0.6256 0.2464 0.0457; neighbours 5 O at 1.93–2.25 Å
Mg ×1 at 0.6444 0.5813 0.7828; neighbours 6 O at 2.05–2.26 Å
Cr ×1 at 0.8770 0.6015 0.0221; neighbours 5 O at 1.62–1.89 Å
Cr ×1 at 0.9089 0.9436 0.5432; neighbours 5 O at 1.63–1.90 Å
Si ×1 at 0.9819 0.5748 0.6809; neighbours 4 O at 1.61–1.63 Å
Si ×1 at 0.9800 0.2386 0.3850; neighbours 4 O at 1.62 Å
Si ×1 at 0.3142 0.5760 0.3858; neighbours 4 O at 1.62–1.63 Å
Si ×1 at 0.3064 0.5879 0.8845; neighbours 4 O at 1.61–1.63 Å
Si ×1 at 0.2953 0.2584 0.1815; neighbours 4 O at 1.62 Å
Si ×1 at 0.6300 0.5951 0.1820; neighbours 4 O at 1.62 Å
Si ×1 at 0.3191 0.9104 0.6812; neighbours 4 O at 1.62 Å
Si ×1 at 0.9693 0.2524 0.8848; neighbours 4 O at 1.62 Å
O ×1 at 0.9619 0.8418 0.0597; neighbours 1 Cr at 1.87 Å, 2 Mg at 2.01–2.06 Å
O ×1 at 0.6364 0.4238 0.9036; neighbours 2 Si at 1.62 Å
O ×1 at 0.2916 0.2516 0.2416; neighbours 1 Si at 1.63 Å, 3 Mg at 1.95–2.18 Å
O ×1 at 0.3615 0.5369 0.4939; neighbours 2 Mg at 1.93–1.96 Å
O ×1 at 0.3109 0.5961 0.8245; neighbours 1 Si at 1.63 Å, 3 Mg at 1.95–2.19 Å
O ×1 at 0.8969 0.9209 0.2601; neighbours 3 Mg at 1.91–2.25 Å
O ×1 at 0.1456 0.7502 0.6622; neighbours 2 Si at 1.61 Å
O ×1 at 0.9995 0.1903 0.5064; neighbours 1 Cr at 1.86 Å, 2 Mg at 2.00–2.06 Å
O ×1 at 0.6411 0.9893 0.8063; neighbours 3 Mg at 1.91–2.26 Å
O ×1 at 0.6185 0.5914 0.2418; neighbours 1 Si at 1.63 Å, 3 Mg at 1.94–2.20 Å
O ×1 at 0.1399 0.4164 0.9036; neighbours 2 Si at 1.61 Å
O ×1 at 0.6470 0.8442 0.9850; neighbours 1 Cr at 1.62 Å, 1 Mg at 2.19 Å
O ×1 at 0.7143 0.9121 0.3070; neighbours 3 Mg at 1.92–2.26 Å
O ×1 at 0.9877 0.2443 0.3252; neighbours 1 Si at 1.63 Å, 3 Mg at 1.93–2.19 Å
O ×1 at 0.9630 0.4380 0.1640; neighbours 2 Si at 1.62 Å
O ×1 at 0.9714 0.2630 0.8248; neighbours 1 Si at 1.63 Å, 3 Mg at 1.94–2.19 Å
O ×1 at 0.6543 0.5935 0.0670; neighbours 1 Cr at 1.69 Å, 2 Mg at 2.01–2.12 Å
O ×1 at 0.1540 0.9068 0.4036; neighbours 2 Si at 1.62 Å
O ×1 at 0.3206 0.5805 0.3257; neighbours 1 Si at 1.63 Å, 3 Mg at 1.94–2.19 Å
O ×1 at 0.6736 0.1803 0.5803; neighbours 1 Cr at 1.63 Å, 1 Mg at 2.17 Å
O ×1 at 0.1348 0.9184 0.9035; neighbours 2 Si at 1.62 Å
O ×1 at 0.6474 0.4021 0.4041; neighbours 2 Si at 1.62 Å
O ×1 at 0.2788 0.8920 0.5589; neighbours 1 Cr at 1.90 Å, 2 Mg at 2.09–2.13 Å
O ×1 at 0.9771 0.5665 0.7409; neighbours 1 Si at 1.63 Å, 3 Mg at 1.95–2.20 Å
O ×1 at 0.9655 0.2747 0.9985; neighbours 1 Cr at 1.70 Å, 2 Mg at 2.04–2.25 Å
O ×1 at 0.1413 0.4099 0.4049; neighbours 2 Si at 1.62 Å
O ×1 at 0.3170 0.9004 0.7410; neighbours 1 Si at 1.63 Å, 3 Mg at 1.94–2.19 Å
O ×1 at 0.9947 0.6122 0.5672; neighbours 1 Cr at 1.70 Å, 2 Mg at 2.04–2.20 Å
O ×1 at 0.2489 0.5514 0.0075; neighbours 1 Cr at 1.89 Å, 2 Mg at 2.09–2.14 Å
O ×1 at 0.4756 0.4166 0.1619; neighbours 2 Si at 1.62 Å
O ×1 at 0.1582 0.2436 0.6621; neighbours 2 Si at 1.62 Å
O ×1 at 0.4516 0.9275 0.1631; neighbours 2 Si at 1.62 Å
O ×1 at 0.6472 0.1740 0.7593; neighbours 3 Mg at 1.92–2.26 Å
O ×1 at 0.3192 0.1845 0.0729; neighbours 2 Mg at 1.93–1.96 Å
O ×1 at 0.6942 0.9405 0.4984; neighbours 1 Cr at 1.69 Å, 2 Mg at 2.03–2.14 Å
O ×1 at 0.6508 0.7348 0.6620; neighbours 2 Si at 1.62 Å
Volume 333.7 Å³ per formula unit, formation energy -2.525 eV/atom

### EuBi2BrO4
Space group P4/mmm (No. 123), 8 atoms in the conventional cell
Cell: a = 3.883 Å, c = 9.139 Å
Eu ×1 at 0.0000 0.0000 0.0000; neighbours 8 O at 2.40 Å
Bi ×2 at 0.5000 0.5000 0.7262; neighbours 4 O at 2.23 Å, 4 Br at 3.44 Å
Br ×1 at 0.0000 0.0000 0.5000; neighbours 8 Bi at 3.44 Å
O ×4 at 0.5000 0.0000 0.1544; neighbours 2 Bi at 2.23 Å, 2 Eu at 2.40 Å
Volume 137.8 Å³ per formula unit, formation energy -1.985 eV/atom

### Ba3SrEr2Mo2O12
Space group P1 (No. 1), 20 atoms in the conventional cell
Cell: a = 5.880 Å, b = 5.882 Å, c = 10.121 Å, α = 89.76 °, β = 73.25 °, γ = 60.15 °
Ba ×1 at 0.2416 0.3757 0.1250; neighbours 12 O at 2.74–3.14 Å
Ba ×1 at 0.2593 0.8715 0.6240; neighbours 12 O at 2.69–3.20 Å
Ba ×1 at 0.7581 0.1218 0.3732; neighbours 12 O at 2.76–3.16 Å
Sr ×1 at 0.7340 0.6281 0.8793; neighbours 12 O at 2.59–3.30 Å
Er ×1 at 0.0008 0.9963 0.9967; neighbours 6 O at 2.17–2.25 Å
Er ×1 at 0.9985 0.5013 0.5029; neighbours 6 O at 2.16–2.27 Å
Mo ×1 at 0.5012 0.7485 0.2482; neighbours 6 O at 1.90–2.01 Å
Mo ×1 at 0.4989 0.2496 0.7519; neighbours 6 O at 1.90–2.02 Å
O ×1 at 0.2691 0.8362 0.1235; neighbours 1 Mo at 2.00 Å, 1 Er at 2.17 Å, 3 Ba at 2.79–3.10 Å, 1 Sr at 2.81 Å
O ×1 at 0.3003 0.3322 0.6232; neighbours 1 Mo at 1.90 Å, 1 Er at 2.26 Å, 3 Ba at 2.82–3.06 Å, 1 Sr at 3.18 Å
O ×1 at 0.7379 0.6567 0.3713; neighbours 1 Mo at 2.01 Å, 1 Er at 2.18 Å, 4 Ba at 2.80–3.09 Å
O ×1 at 0.7041 0.1881 0.8766; neighbours 1 Mo at 1.90 Å, 1 Er at 2.25 Å, 2 Sr at 2.68–3.21 Å, 2 Ba at 2.83–3.14 Å
O ×1 at 0.2356 0.1072 0.3704; neighbours 1 Mo at 2.01 Å, 1 Er at 2.20 Å, 4 Ba at 2.76–3.12 Å
O ×1 at 0.1896 0.6052 0.8705; neighbours 1 Mo at 2.02 Å, 1 Er at 2.20 Å, 2 Sr at 2.59–3.30 Å, 2 Ba at 2.93–2.98 Å
O ×1 at 0.7666 0.3935 0.1259; neighbours 1 Mo at 2.00 Å, 1 Er at 2.20 Å, 3 Ba at 2.74–3.14 Å, 1 Sr at 2.86 Å
O ×1 at 0.7865 0.8960 0.6318; neighbours 1 Mo at 2.00 Å, 1 Er at 2.20 Å, 3 Ba at 2.69–3.20 Å, 1 Sr at 2.98 Å
O ×1 at 0.2974 0.6078 0.3617; neighbours 1 Mo at 1.90 Å, 1 Er at 2.27 Å, 4 Ba at 2.83–3.08 Å
O ×1 at 0.3057 0.0754 0.8597; neighbours 1 Mo at 1.99 Å, 1 Er at 2.18 Å, 2 Sr at 2.64–3.26 Å, 2 Ba at 2.82–3.04 Å
O ×1 at 0.7003 0.8948 0.1358; neighbours 1 Mo at 1.91 Å, 1 Er at 2.25 Å, 3 Ba at 2.80–3.10 Å, 1 Sr at 2.94 Å
O ×1 at 0.7145 0.4140 0.6483; neighbours 1 Mo at 2.02 Å, 1 Er at 2.16 Å, 1 Sr at 2.72 Å, 3 Ba at 2.77–3.16 Å
Volume 286.6 Å³ per formula unit, formation energy -3.089 eV/atom